Crystal structures (calculated, machine-learned potential, ±5 kJ/mol per atom)

### Na4Si2Te5
Space group P2_1/c (No. 14), 88 atoms in the conventional cell
Cell: a = 13.936 Å, b = 12.713 Å, c = 14.757 Å, β = 92.27 °
Na ×4 at 0.3036 0.0913 0.3598; neighbours 6 Te at 3.06–3.50 Å, 1 Na at 4.11 Å
Na ×4 at 0.5948 0.1229 0.4512; neighbours 6 Te at 3.18–3.31 Å, 1 Na at 4.11 Å
Na ×4 at 0.0064 0.9062 0.7685; neighbours 6 Te at 3.16–3.68 Å
Na ×4 at 0.5976 0.8777 0.9411; neighbours 6 Te at 3.12–3.51 Å, 1 Na at 4.12 Å
Na ×4 at 0.0793 0.6345 0.9289; neighbours 5 Te at 3.13–3.25 Å
Na ×4 at 0.8848 0.6339 0.5349; neighbours 6 Te at 3.17–3.43 Å
Na ×4 at 0.4873 0.8456 0.2637; neighbours 6 Te at 3.13–3.49 Å, 1 Na at 4.12 Å
Na ×4 at 0.2093 0.8582 0.1524; neighbours 6 Te at 3.11–3.43 Å
Si ×4 at 0.7781 0.5913 0.9099; neighbours 1 Si at 2.33 Å, 3 Te at 2.46–2.57 Å
Si ×4 at 0.7209 0.3393 0.5860; neighbours 1 Si at 2.34 Å, 3 Te at 2.49 Å
Si ×4 at 0.6753 0.0581 0.2091; neighbours 1 Si at 2.34 Å, 3 Te at 2.47–2.56 Å
Si ×4 at 0.8199 0.8065 0.2861; neighbours 1 Si at 2.33 Å, 3 Te at 2.47–2.58 Å
Te ×4 at 0.6021 0.1274 0.9590; neighbours 1 Si at 2.49 Å, 5 Na at 3.16–3.49 Å
Te ×4 at 0.7928 0.6211 0.3313; neighbours 1 Si at 2.48 Å, 5 Na at 3.10–3.35 Å
Te ×4 at 0.4915 0.5973 0.2518; neighbours 1 Si at 2.47 Å, 5 Na at 3.12–3.35 Å
Te ×4 at 0.3070 0.3649 0.3357; neighbours 2 Si at 2.56–2.58 Å, 4 Na at 3.28–3.51 Å
Te ×4 at 0.7953 0.4072 0.8405; neighbours 2 Si at 2.55–2.57 Å, 3 Na at 3.25–3.38 Å
Te ×4 at 0.9832 0.8429 0.2349; neighbours 1 Si at 2.47 Å, 5 Na at 3.13–3.43 Å
Te ×4 at 0.3897 0.1282 0.5515; neighbours 1 Si at 2.47 Å, 5 Na at 3.06–3.27 Å
Te ×4 at 0.8860 0.1162 0.0402; neighbours 1 Si at 2.49 Å, 5 Na at 3.11–3.43 Å
Te ×4 at 0.2876 0.6561 0.8537; neighbours 1 Si at 2.50 Å, 5 Na at 3.13–3.28 Å
Te ×4 at 0.8919 0.8829 0.5401; neighbours 1 Si at 2.46 Å, 5 Na at 3.15–3.68 Å
Volume 326.5 Å³ per formula unit, formation energy -774 kJ/mol

### Na3SiTe3
Space group P2_1/c (No. 14), 28 atoms in the conventional cell
Cell: a = 8.755 Å, b = 12.645 Å, c = 8.836 Å, β = 120.16 °
Na ×4 at 0.9689 0.7707 0.2488; neighbours 5 Te at 3.06–3.54 Å, 4 Na at 3.66–4.12 Å
Na ×4 at 0.7270 0.4424 0.7056; neighbours 6 Te at 3.13–3.50 Å, 5 Na at 3.66–4.13 Å
Na ×4 at 0.4948 0.8458 0.5142; neighbours 6 Te at 3.13–3.48 Å, 5 Na at 3.88–4.13 Å
Si ×4 at 0.1470 0.9909 0.1135; neighbours 1 Si at 2.35 Å, 3 Te at 2.50 Å
Te ×4 at 0.3350 0.3764 0.5733; neighbours 1 Si at 2.50 Å, 5 Na at 3.06–3.45 Å
Te ×4 at 0.1524 0.4745 0.8944; neighbours 1 Si at 2.50 Å, 6 Na at 3.22–3.54 Å
Te ×4 at 0.2498 0.6932 0.6121; neighbours 1 Si at 2.50 Å, 6 Na at 3.06–3.50 Å
Volume 211.4 Å³ per formula unit, formation energy -546 kJ/mol

### Na3Sm
Space group I4/mmm (No. 139), 8 atoms in the conventional cell
Cell: a = 5.414 Å, c = 11.147 Å
Na ×4 at 0.5000 0.0000 0.7500; neighbours 8 Na at 3.83–3.89 Å, 4 Sm at 3.89 Å
Na ×2 at 0.0000 0.0000 0.5000; neighbours 4 Sm at 3.83 Å, 8 Na at 3.89 Å
Sm ×2 at 0.5000 0.5000 0.5000; neighbours 12 Na at 3.83–3.89 Å
Volume 163.4 Å³ per formula unit, formation energy 55 kJ/mol